# Relaxed crystal structures (computed, from a machine-learned potential, ±0.03 eV per atom)

### CaB2O4
Space group Pa-3 (No. 205), 84 atoms in the conventional cell
Cell: a = 8.965 Å
Ca ×8 at 0.3728 0.1272 0.8728; neighbours 12 O at 2.37–3.13 Å
Ca ×4 at 0.0000 0.5000 0.5000; neighbours 12 O at 2.65–2.77 Å
B ×24 at 0.8095 0.8459 0.3809; neighbours 4 O at 1.46–1.49 Å
O ×24 at 0.5903 0.2819 0.4933; neighbours 2 B at 1.47–1.49 Å, 3 Ca at 2.37–3.13 Å
O ×24 at 0.3339 0.2691 0.1210; neighbours 2 B at 1.46–1.49 Å, 3 Ca at 2.47–2.77 Å
Volume 60.0 Å³ per formula unit, formation energy -21.36 eV per formula unit
Same arrangement of atoms: BaP2N4

### CuFeO2
Space group R-3m (No. 166), 12 atoms in the conventional cell
Cell: a = 3.016 Å, c = 17.116 Å
Fe ×3 at 0.6667 0.3333 0.8333; neighbours 6 O at 2.02 Å
Cu ×3 at 0.3333 0.6667 0.6667; neighbours 2 O at 1.83 Å
O ×6 at 0.0000 0.0000 0.8930; neighbours 1 Cu at 1.83 Å, 3 Fe at 2.02 Å
Volume 45.0 Å³ per formula unit, formation energy -5.25 eV per formula unit